## Rb2NaNdL6, L = F, Cl and Br, space group Fm-3m (No. 225) (computed, from a machine-learned potential, ±0.03 eV/atom)

compound	a (Å)	energy of formation (eV/atom)
Rb2NaNdF6	8.955	-3.497
Rb2NaNdCl6	10.698	-2.402
Rb2NaNdBr6	11.278	-2.031

## Rb2NaPrA6, A = F, Cl, Br and I, space group Fm-3m (No. 225) (±0.03 eV per atom)

{"compound": "Rb2NaPrF6", "a (Å)": "8.981", "volume per formula unit (Å³)": "181.1", "A–Na distance (Å)": "2.24", "formation energy from the elements (eV per formula unit)": "-34.87"}
{"compound": "Rb2NaPrCl6", "a (Å)": "10.728", "volume per formula unit (Å³)": "308.7", "A–Na distance (Å)": "2.67", "formation energy from the elements (eV per formula unit)": "-23.95"}
{"compound": "Rb2NaPrBr6", "a (Å)": "11.307", "volume per formula unit (Å³)": "361.4", "A–Na distance (Å)": "2.81", "formation energy from the elements (eV per formula unit)": "-20.26"}
{"compound": "Rb2NaPrI6", "a (Å)": "12.191", "volume per formula unit (Å³)": "452.9", "A–Na distance (Å)": "3.04", "formation energy from the elements (eV per formula unit)": "-16.00"}

## Rb2NaScL6, L = F, Cl, Br and I, space group Fm-3m (No. 225)

| compound | a (Å) | volume per formula unit (Å³) | formation energy from the elements (eV per formula unit) |
| --- | --- | --- | --- |
| Rb2NaScF6 | 8.533 | 155.3 | -36.10 |
| Rb2NaScCl6 | 10.269 | 270.7 | -23.88 |
| Rb2NaScBr6 | 10.866 | 320.7 | -19.90 |
| Rb2NaScI6 | 11.778 | 408.4 | -15.38 |

## Rb2NaTlJ6, J = F, Cl and I, space group Fm-3m (No. 225)

compound,a (Å),volume per formula unit (Å³),energy of formation (eV per formula unit)
Rb2NaTlF6,8.718,165.7,−26.46
Rb2NaTlCl6,10.410,282.0,−17.00
Rb2NaTlI6,11.918,423.2,−10.34